Crystal structures (computed, machine-learned potential, ±0.03 eV per atom)

NaMo4C4NO14
Space group P-1 (No. 2), 48 atoms in the conventional cell
Cell: a = 7.772 Å, b = 10.398 Å, c = 10.654 Å, α = 64.06 °, β = 77.73 °, γ = 75.95 °
Na ×2 at 0.2682 0.3124 0.3762; neighbours 5 O at 2.32–2.57 Å
Mo ×2 at 0.7111 0.0527 0.3060; neighbours 4 O at 1.70–1.98 Å, 1 C at 2.32 Å
Mo ×2 at 0.0690 0.3466 0.7538; neighbours 4 O at 1.71–2.08 Å, 1 C at 2.17 Å
Mo ×2 at 0.9374 0.7397 0.9083; neighbours 5 O at 1.69–2.17 Å
Mo ×2 at 0.7595 0.0882 0.9448; neighbours 5 O at 1.68–2.58 Å
C ×2 at 0.2279 0.7816 0.4122; neighbours 1 O at 1.21 Å, 1 C at 1.41 Å, 1 N at 1.42 Å
C ×2 at 0.5229 0.0711 0.6437; neighbours 1 N at 1.16 Å, 1 Mo at 2.32 Å
C ×2 at 0.1721 0.5482 0.6355; neighbours 1 C at 1.23 Å, 1 Mo at 2.17 Å
C ×2 at 0.7925 0.3356 0.4561; neighbours 2 C at 1.23–1.41 Å
N ×2 at 0.3742 0.8533 0.3843; neighbours 2 C at 1.16–1.42 Å
O ×2 at 0.9612 0.1699 0.9096; neighbours 2 Mo at 1.85–2.08 Å
O ×2 at 0.1240 0.6119 0.9388; neighbours 1 Mo at 1.69 Å
O ×2 at 0.8242 0.7036 0.8106; neighbours 1 Mo at 1.70 Å, 1 Na at 2.34 Å
O ×2 at 0.7650 0.9380 0.9078; neighbours 2 Mo at 1.76–2.17 Å
O ×2 at 0.5861 0.2155 0.8737; neighbours 1 Mo at 1.68 Å
O ×2 at 0.7030 0.0268 0.1346; neighbours 2 Mo at 1.82–1.98 Å
O ×2 at 0.8667 0.1760 0.6793; neighbours 1 C at 1.21 Å, 1 Mo at 2.58 Å
O ×2 at 0.5652 0.1995 0.3178; neighbours 1 Mo at 1.70 Å, 1 Na at 2.41 Å
O ×2 at 0.8658 0.4455 0.7025; neighbours 1 Mo at 1.71 Å, 1 Na at 2.32 Å
O ×2 at 0.8206 0.6724 0.0970; neighbours 2 Mo at 1.88–1.91 Å
O ×2 at 0.0721 0.8897 0.7668; neighbours 2 Mo at 1.82–1.97 Å
O ×2 at 0.7485 0.9321 0.4742; neighbours 1 Mo at 1.72 Å, 1 Na at 2.36 Å
O ×2 at 0.1941 0.2841 0.6324; neighbours 1 Mo at 1.71 Å, 1 Na at 2.57 Å
O ×2 at 0.4850 0.5312 0.0385; neighbours 1 O at 1.21 Å
Volume 372.8 Å³ per formula unit, formation energy −28.36 eV per formula unit

NaMoC2NO9
Space group P-1 (No. 2), 56 atoms in the conventional cell
Cell: a = 6.277 Å, b = 11.107 Å, c = 13.225 Å, α = 89.69 °, β = 88.35 °, γ = 77.61 °
Na ×2 at 0.5402 0.8394 0.0793; neighbours 6 O at 2.32–2.62 Å
Na ×2 at 0.9482 0.1608 0.5760; neighbours 6 O at 2.28–2.60 Å
Mo ×2 at 0.8870 0.6263 0.2272; neighbours 4 O at 1.72–1.99 Å
Mo ×2 at 0.6064 0.4001 0.7233; neighbours 4 O at 1.71–1.85 Å
C ×2 at 0.6379 0.3133 0.4019; neighbours 2 O at 1.16 Å
C ×2 at 0.8627 0.6827 0.9028; neighbours 2 O at 1.16 Å
C ×2 at 0.9475 0.0599 0.2214; neighbours 2 O at 1.16 Å
C ×2 at 0.5515 0.9414 0.7211; neighbours 2 O at 1.16 Å
N ×2 at 0.0526 0.5146 0.5278; neighbours 1 N at 1.10 Å
N ×2 at 0.4806 0.5018 0.0408; neighbours 1 N at 1.10 Å
O ×2 at 0.4698 0.3812 0.4017; neighbours 1 C at 1.16 Å
O ×2 at 0.0317 0.6162 0.9018; neighbours 1 C at 1.16 Å
O ×2 at 0.8056 0.2442 0.4008; neighbours 1 C at 1.16 Å, 1 Na at 2.60 Å
O ×2 at 0.6927 0.7501 0.9020; neighbours 1 C at 1.17 Å, 1 Na at 2.62 Å
O ×2 at 0.0436 0.9750 0.2646; neighbours 1 C at 1.16 Å, 1 Na at 2.58 Å
O ×2 at 0.4628 0.0291 0.7649; neighbours 1 C at 1.16 Å, 1 Na at 2.53 Å
O ×2 at 0.8516 0.1464 0.1806; neighbours 1 C at 1.16 Å
O ×2 at 0.6394 0.8521 0.6797; neighbours 1 C at 1.16 Å
O ×2 at 0.8367 0.6782 0.1051; neighbours 1 Mo at 1.73 Å, 1 Na at 2.32 Å
O ×2 at 0.6636 0.3369 0.6051; neighbours 1 Mo at 1.71 Å, 1 Na at 2.37 Å
O ×2 at 0.8661 0.7366 0.3201; neighbours 1 Mo at 1.72 Å, 1 Na at 2.28 Å
O ×2 at 0.6321 0.2781 0.8056; neighbours 1 Mo at 1.72 Å, 1 Na at 2.38 Å
O ×2 at 0.1793 0.5168 0.2451; neighbours 2 Mo at 1.85–1.99 Å
O ×2 at 0.3180 0.4813 0.7356; neighbours 2 Mo at 1.84–1.99 Å
O ×2 at 0.3295 0.9459 0.4647; neighbours 1 O at 1.27 Å, 1 Na at 2.38 Å
O ×2 at 0.1841 0.0493 0.9687; neighbours 1 O at 1.27 Å, 1 Na at 2.40 Å
O ×2 at 0.7197 0.9765 0.4640; neighbours 1 O at 1.27 Å, 1 Na at 2.35 Å
O ×2 at 0.7879 0.0290 0.9604; neighbours 1 O at 1.27 Å, 1 Na at 2.33 Å
Volume 225.0 Å³ per formula unit, formation energy −17.97 eV per formula unit